Relaxed crystal structures (calculated, from a machine-learned potential, ±0.05 eV/atom)

Li2VC2O6
Space group P-1 (No. 2), 11 atoms in the conventional cell
Cell: a = 4.755 Å, b = 4.758 Å, c = 5.580 Å, α = 76.27 °, β = 71.94 °, γ = 60.76 °
Li ×2 at 0.2658 0.7194 0.1419
V ×1 at 0.5000 0.0000 0.5000
C ×2 at 0.0916 0.6434 0.7407
O ×2 at 0.6552 0.3394 0.2315
O ×2 at 0.1138 0.3703 0.7261
O ×2 at 0.1776 0.0977 0.2672
Volume 104.1 Å³ per formula unit, formation energy -1.993 eV/atom

---

LiVC2O6
Space group I-42d (No. 122), 80 atoms in the conventional cell
Cell: a = 10.137 Å, c = 9.287 Å
Li ×8 at 0.9367 0.7500 0.1250
V ×8 at 0.2294 0.7500 0.1250
C ×16 at 0.0494 0.7858 0.8543
O ×16 at 0.8077 0.6492 0.0209
O ×16 at 0.9369 0.7716 0.8013
O ×16 at 0.0710 0.7892 0.9916
Volume 119.3 Å³ per formula unit, formation energy -1.904 eV/atom

---

Li2VC2O6
Space group Cc (No. 9), 88 atoms in the conventional cell
Cell: a = 9.359 Å, b = 12.203 Å, c = 9.108 Å, β = 117.77 °
Li ×4 at 0.4607 0.5285 0.1169
Li ×4 at 0.7731 0.2512 0.3489
Li ×4 at 0.0424 0.4006 0.5195
Li ×4 at 0.7747 0.2582 0.8523
V ×4 at 0.1189 0.8696 0.9966
V ×4 at 0.1160 0.3733 0.9919
C ×4 at 0.2765 0.5430 0.2738
C ×4 at 0.9669 0.2919 0.2116
C ×4 at 0.9566 0.2163 0.7026
C ×4 at 0.7779 0.5330 0.2887
O ×4 at 0.4099 0.5254 0.4032
O ×4 at 0.2593 0.5138 0.1294
O ×4 at 0.0822 0.1780 0.6982
O ×4 at 0.0901 0.3254 0.2016
O ×4 at 0.9801 0.2742 0.3597
O ×4 at 0.8325 0.2698 0.0852
O ×4 at 0.8230 0.2244 0.5693
O ×4 at 0.9659 0.2476 0.8405
O ×4 at 0.1588 0.4062 0.7783
O ×4 at 0.7585 0.4896 0.1560
O ×4 at 0.9128 0.5255 0.4222
O ×4 at 0.6597 0.4108 0.7918
Volume 115.0 Å³ per formula unit, formation energy -1.935 eV/atom

---

LiV2C4O12
Space group C2 (No. 5), 76 atoms in the conventional cell
Cell: a = 13.501 Å, b = 9.822 Å, c = 9.111 Å, β = 131.86 °
Li ×4 at 0.6864 0.2567 0.4395
V ×2 at 0.5000 0.2880 0.5000
V ×4 at 0.4821 0.7484 0.7317
V ×2 at 0.0000 0.7104 0.0000
C ×4 at 0.5448 0.0475 0.3203
C ×4 at 0.1958 0.2930 0.1717
C ×4 at 0.4650 0.4520 0.7435
C ×4 at 0.8009 0.2051 0.2822
O ×4 at 0.1730 0.2810 0.2887
O ×4 at 0.5598 0.1505 0.4210
O ×4 at 0.1889 0.7929 0.7655
O ×4 at 0.0464 0.5655 0.1841
O ×4 at 0.9031 0.3122 0.0136
O ×4 at 0.9907 0.0675 0.8252
O ×4 at 0.4539 0.4344 0.5947
O ×4 at 0.3205 0.7016 0.4398
O ×4 at 0.9064 0.2060 0.3006
O ×4 at 0.5601 0.3511 0.1953
O ×4 at 0.4586 0.9295 0.6263
O ×4 at 0.3097 0.2059 0.8881
Volume 224.9 Å³ per formula unit, formation energy -1.795 eV/atom

---

LiSiC2
Space group P4_2/mmc (No. 131), 8 atoms in the conventional cell
Cell: a = 3.988 Å, c = 5.442 Å
Li ×2 at 0.5000 0.5000 0.2500
Si ×2 at 0.0000 0.0000 0.7500
C ×4 at 0.6774 0.0000 0.0000
Volume 43.3 Å³ per formula unit, formation energy 0.057 eV/atom

---

Lu15C19
Space group P4/mnc (No. 128), 68 atoms in the conventional cell
Cell: a = 7.890 Å, c = 15.117 Å
Lu ×8 at 0.7039 0.9071 0.5000
Lu ×16 at 0.7847 0.5985 0.6488
Lu ×4 at 0.0000 0.0000 0.3312
Lu ×2 at 0.5000 0.5000 0.5000
C ×8 at 0.6028 0.1977 0.5000
C ×16 at 0.6964 0.9055 0.6699
C ×8 at 0.6499 0.8501 0.7500
C ×4 at 0.5000 0.5000 0.6639
C ×2 at 0.5000 0.5000 0.0000
Volume 470.5 Å³ per formula unit, formation energy -0.494 eV/atom